LiJ2S4 (Fd-3m), J = Ti, V, Mn and Co (calculated, ±3 kJ/mol per atom)

| compound | a (Å) | J–S distance (Å) | formation energy from the elements (kJ/mol) |
| --- | --- | --- | --- |
| LiTi2S4 | 10.071 | 2.45 | -1023 |
| LiV2S4 | 9.928 | 2.41 | -727 |
| LiMn2S4 | 9.939 | 2.39 | -610 |
| LiCo2S4 | 9.548 | 2.26 | -425 |

* * *

LiCo3RO8 (R-3m), R = Cr, Mn, Fe and Ni (±0.7 kcal/mol per atom)

LiCo3CrO8: a 5.604 Å; c 14.155 Å; volume per formula unit 128.4 Å³; R–O distance 1.91 Å; energy of formation -422 kcal/mol. LiCo3MnO8: a 5.594 Å; c 14.222 Å; volume per formula unit 128.5 Å³; R–O distance 1.90 Å; energy of formation -418 kcal/mol. LiCo3FeO8: a 5.579 Å; c 14.227 Å; volume per formula unit 127.8 Å³; R–O distance 1.88 Å; energy of formation -376 kcal/mol. LiCo3NiO8: a 5.572 Å; c 14.302 Å; volume per formula unit 128.2 Å³; R–O distance 1.88 Å; energy of formation -347 kcal/mol.